## Crystal structures (calculated, from a machine-learned potential, ±5 kJ/mol per atom)

Rb5Dy3Br12
Space group P-62m (No. 189), 20 atoms in the conventional cell
Cell: a = 13.691 Å, c = 4.390 Å
Rb ×2 at 0.3333 0.6667 0.0000; neighbours 9 Br at 3.42–3.98 Å
Rb ×3 at 0.7164 0.0000 0.0000; neighbours 7 Br at 3.38–3.42 Å
Dy ×3 at 0.3310 0.0000 0.5000; neighbours 6 Br at 2.85–2.94 Å
Br ×3 at 0.1880 0.0000 0.0000; neighbours 2 Dy at 2.94 Å, 2 Rb at 3.42 Å
Br ×3 at 0.4688 0.0000 0.0000; neighbours 2 Dy at 2.89 Å, 3 Rb at 3.39–3.98 Å
Br ×6 at 0.2406 0.4460 0.5000; neighbours 1 Dy at 2.85 Å, 4 Rb at 3.38–3.42 Å
Volume 712.7 Å³ per formula unit, formation energy -3977 kJ/mol

DySBr
Space group Pmmn (No. 59), 6 atoms in the conventional cell, origin choice 2
Cell: a = 4.088 Å, b = 5.331 Å, c = 8.025 Å
Dy ×2 at 0.2500 0.7500 0.6453; neighbours 4 S at 2.71–2.75 Å, 2 Br at 2.80 Å
S ×2 at 0.7500 0.7500 0.4170; neighbours 4 Dy at 2.71–2.75 Å
Br ×2 at 0.2500 0.2500 0.1157; neighbours 2 Dy at 2.80 Å
Volume 87.5 Å³ per formula unit, formation energy -661 kJ/mol

ErSBr
Space group I-4m2 (No. 119), 12 atoms in the conventional cell
Cell: a = 3.779 Å, c = 21.228 Å
Er ×4 at 0.0000 0.5000 0.0841; neighbours 5 S at 2.78–2.80 Å, 2 Br at 2.81 Å
S ×4 at 0.5000 0.0000 0.0479; neighbours 5 Er at 2.78–2.80 Å
Br ×4 at 0.5000 0.5000 0.3179; neighbours 2 Er at 2.81 Å
Volume 75.8 Å³ per formula unit, formation energy -644 kJ/mol

ErSeBr
Space group Pmmn (No. 59), 6 atoms in the conventional cell, origin choice 2
Cell: a = 3.754 Å, b = 4.135 Å, c = 10.623 Å
Er ×2 at 0.7500 0.2500 0.1751; neighbours 2 Br at 2.80 Å, 5 Se at 2.90–2.93 Å
Se ×2 at 0.2500 0.7500 0.1004; neighbours 5 Er at 2.90–2.93 Å
Br ×2 at 0.7500 0.7500 0.6297; neighbours 2 Er at 2.80 Å
Volume 82.4 Å³ per formula unit, formation energy -613 kJ/mol

Eu2H3Br
Space group P-3m1 (No. 164), 6 atoms in the conventional cell
Cell: a = 4.069 Å, c = 7.083 Å
Eu ×2 at 0.6667 0.3333 0.6928; neighbours 7 H at 2.37–2.72 Å, 3 Br at 3.20 Å
H ×2 at 0.6667 0.3333 0.3489; neighbours 4 Eu at 2.37–2.44 Å
H ×1 at 0.0000 0.0000 0.5000; neighbours 6 Eu at 2.72 Å
Br ×1 at 0.0000 0.0000 0.0000; neighbours 6 Eu at 3.20 Å
Volume 101.5 Å³ per formula unit, formation energy -652 kJ/mol
Same arrangement of atoms: Eu2H3Cl, Ba2H3I

EuBrO
Space group P4/nmm (No. 129), 6 atoms in the conventional cell, origin choice 2
Cell: a = 3.887 Å, c = 8.157 Å
Eu ×2 at 0.7500 0.7500 0.1434; neighbours 4 O at 2.27 Å, 5 Br at 3.17–3.93 Å
Br ×2 at 0.7500 0.7500 0.6619; neighbours 5 Eu at 3.17–3.93 Å
O ×2 at 0.7500 0.2500 0.0000; neighbours 4 Eu at 2.27 Å
Volume 61.6 Å³ per formula unit, formation energy -848 kJ/mol
Same arrangement of atoms: YBrO